## Relaxed crystal structures (calculated, from a machine-learned potential, ±0.05 eV/atom)

### Fe13Ti7O30
Space group P1 (No. 1), 50 atoms in the conventional cell
Cell: a = 5.455 Å, b = 8.764 Å, c = 11.475 Å, α = 75.40 °, β = 82.09 °, γ = 74.06 °
Ti ×1 at 0.3525 0.9653 0.9124; neighbours 6 O at 1.86–2.13 Å
Ti ×1 at 0.2522 0.2302 0.6862; neighbours 6 O at 1.85–2.09 Å
Ti ×1 at 0.7562 0.7674 0.3146; neighbours 6 O at 1.84–2.19 Å
Ti ×1 at 0.1521 0.5726 0.7139; neighbours 6 O at 1.86–2.09 Å
Ti ×1 at 0.1545 0.0684 0.2141; neighbours 6 O at 1.88–2.13 Å
Ti ×1 at 0.5480 0.3730 0.1106; neighbours 6 O at 1.84–2.17 Å
Ti ×1 at 0.9478 0.1740 0.5098; neighbours 6 O at 1.83–2.14 Å
Fe ×1 at 0.0495 0.8263 0.4892; neighbours 6 O at 1.94–2.14 Å
Fe ×1 at 0.5518 0.8655 0.6138; neighbours 6 O at 1.96–2.17 Å
Fe ×1 at 0.4545 0.6275 0.8870; neighbours 6 O at 1.94–2.14 Å
Fe ×1 at 0.9465 0.6697 0.0138; neighbours 6 O at 1.95–2.16 Å
Fe ×1 at 0.8514 0.9313 0.7847; neighbours 6 O at 2.02–2.17 Å
Fe ×1 at 0.8525 0.4297 0.2878; neighbours 6 O at 1.94–2.12 Å
Fe ×1 at 0.3493 0.4717 0.4107; neighbours 6 O at 2.01–2.19 Å
Fe ×1 at 0.2534 0.7311 0.1884; neighbours 6 O at 2.03–2.18 Å
Fe ×1 at 0.7483 0.2717 0.8140; neighbours 6 O at 1.93–2.14 Å
Fe ×1 at 0.6487 0.5315 0.5874; neighbours 6 O at 2.02–2.19 Å
Fe ×1 at 0.6548 0.0310 0.0833; neighbours 6 O at 1.93–2.11 Å
Fe ×1 at 0.0497 0.3274 0.9857; neighbours 6 O at 2.04–2.18 Å
Fe ×1 at 0.4492 0.1293 0.3851; neighbours 6 O at 2.02–2.22 Å
O ×1 at 0.9388 0.9454 0.1908; neighbours 2 Ti at 1.88–2.19 Å, 2 Fe at 1.98–2.17 Å
O ×1 at 0.6737 0.9013 0.4275; neighbours 1 Ti at 1.89 Å, 3 Fe at 2.02–2.14 Å
O ×1 at 0.5295 0.8281 0.7903; neighbours 3 Fe at 1.94–2.17 Å, 1 Ti at 2.04 Å
O ×1 at 0.3312 0.7339 0.5920; neighbours 3 Fe at 1.94–2.12 Å, 1 Ti at 2.07 Å
O ×1 at 0.0814 0.6970 0.8296; neighbours 1 Ti at 1.86 Å, 3 Fe at 2.07–2.12 Å
O ×1 at 0.9284 0.6305 0.1892; neighbours 3 Fe at 1.95–2.18 Å, 1 Ti at 2.07 Å
O ×1 at 0.8611 0.9818 0.6026; neighbours 1 Ti at 1.89 Å, 3 Fe at 2.02–2.17 Å
O ×1 at 0.7188 0.8892 0.9707; neighbours 3 Fe at 1.95–2.13 Å, 1 Ti at 2.07 Å
O ×1 at 0.7371 0.5316 0.9916; neighbours 3 Fe at 1.95–2.11 Å, 1 Ti at 2.07 Å
O ×1 at 0.4756 0.8757 0.2165; neighbours 2 Ti at 1.91–2.07 Å, 2 Fe at 2.08–2.10 Å
O ×1 at 0.4899 0.4976 0.2235; neighbours 1 Ti at 1.84 Å, 3 Fe at 2.07–2.16 Å
O ×1 at 0.3312 0.4200 0.5970; neighbours 2 Ti at 1.85–2.09 Å, 2 Fe at 2.06–2.19 Å
O ×1 at 0.2561 0.7819 0.0057; neighbours 1 Ti at 1.86 Å, 3 Fe at 2.03–2.16 Å
O ×1 at 0.1134 0.6955 0.3698; neighbours 3 Fe at 1.94–2.09 Å, 1 Ti at 2.01 Å
O ×1 at 0.1331 0.3256 0.3906; neighbours 3 Fe at 1.94–2.08 Å, 1 Ti at 2.02 Å
O ×1 at 0.8745 0.6690 0.6175; neighbours 1 Ti at 1.88 Å, 3 Fe at 2.06–2.09 Å
O ×1 at 0.8871 0.2973 0.6278; neighbours 2 Ti at 1.88–2.07 Å, 2 Fe at 2.08–2.14 Å
O ×1 at 0.7314 0.2294 0.9881; neighbours 3 Fe at 1.93–2.13 Å, 1 Ti at 2.09 Å
O ×1 at 0.6637 0.5840 0.4050; neighbours 1 Ti at 1.84 Å, 3 Fe at 2.02–2.19 Å
O ×1 at 0.5190 0.4887 0.7730; neighbours 3 Fe at 1.94–2.12 Å, 1 Ti at 2.08 Å
O ×1 at 0.5243 0.1385 0.7884; neighbours 2 Ti at 1.89–2.13 Å, 2 Fe at 2.00–2.17 Å
O ×1 at 0.2699 0.4690 0.0179; neighbours 1 Ti at 1.85 Å, 3 Fe at 2.07–2.12 Å
O ×1 at 0.2798 0.0970 0.0278; neighbours 2 Ti at 1.90–2.13 Å, 2 Fe at 2.04–2.11 Å
O ×1 at 0.1274 0.0271 0.3835; neighbours 2 Ti at 1.88–2.14 Å, 2 Fe at 1.98–2.18 Å
O ×1 at 0.0592 0.3804 0.8006; neighbours 2 Ti at 1.89–2.07 Å, 2 Fe at 2.05–2.13 Å
O ×1 at 0.9255 0.2768 0.1773; neighbours 2 Ti at 1.89–2.17 Å, 2 Fe at 2.00–2.18 Å
O ×1 at 0.6729 0.2682 0.4185; neighbours 1 Ti at 1.83 Å, 3 Fe at 2.07–2.13 Å
O ×1 at 0.4509 0.1826 0.1989; neighbours 2 Ti at 1.89–2.09 Å, 2 Fe at 2.07–2.11 Å
O ×1 at 0.3165 0.0902 0.5795; neighbours 2 Ti at 1.88–2.14 Å, 2 Fe at 2.01–2.22 Å
O ×1 at 0.0758 0.0720 0.8166; neighbours 2 Ti at 1.88–2.09 Å, 2 Fe at 2.08–2.13 Å
Volume 509.1 Å³ per formula unit, formation energy -2.303 eV/atom

### NaBeO3
Space group Pm-3m (No. 221), 5 atoms in the conventional cell
Cell: a = 3.555 Å
Na ×1 at 0.5000 0.5000 0.5000; neighbours 12 O at 2.51 Å
Be ×1 at 0.0000 0.0000 0.0000; neighbours 6 O at 1.78 Å
O ×3 at 0.0000 0.0000 0.5000; neighbours 2 Be at 1.78 Å, 4 Na at 2.51 Å
Volume 44.9 Å³ per formula unit, formation energy -0.975 eV/atom
Same arrangement of atoms: NaMgF3, BaHfO3, CuDyO3, CsPbF3

### NdPt2P2
Space group I4/mmm (No. 139), 20 atoms in the conventional cell
Cell: a = 4.228 Å, c = 19.205 Å
Nd ×4 at 0.0000 0.0000 0.3741; neighbours 8 P at 3.17 Å, 9 Pt at 3.21–3.49 Å, 5 Nd at 4.23–4.84 Å
P ×4 at 0.0000 0.0000 0.0704; neighbours 5 Pt at 2.34–2.51 Å, 4 Nd at 3.17 Å
P ×4 at 0.0000 0.5000 0.2500; neighbours 4 Pt at 2.39 Å, 4 Nd at 3.19 Å
Pt ×4 at 0.0000 0.0000 0.1924; neighbours 5 P at 2.34–2.39 Å, 5 Nd at 3.25–3.49 Å
Pt ×4 at 0.5000 0.0000 0.5000; neighbours 4 P at 2.51 Å, 4 Pt at 2.99 Å, 4 Nd at 3.21 Å
Volume 85.8 Å³ per formula unit, formation energy -1.018 eV/atom
Same arrangement of atoms: CePt2P2, PrPt2P2

### CaAuAl3
Space group I4mm (No. 107), 10 atoms in the conventional cell
Cell: a = 4.150 Å, c = 11.553 Å
Ca ×2 at 0.5000 0.5000 0.5028; neighbours 4 Au at 3.19 Å, 12 Al at 3.20–3.61 Å, 4 Ca at 4.15 Å
Al ×4 at 0.5000 0.0000 0.7469; neighbours 2 Au at 2.61 Å, 6 Al at 2.67–2.93 Å, 4 Ca at 3.50–3.61 Å
Al ×2 at 0.5000 0.5000 0.8926; neighbours 1 Au at 2.52 Å, 4 Al at 2.67 Å, 4 Ca at 3.20 Å
Au ×2 at 0.0000 0.0000 0.6106; neighbours 5 Al at 2.52–2.61 Å, 4 Ca at 3.19 Å
Volume 99.5 Å³ per formula unit, formation energy -0.483 eV/atom
Same arrangement of atoms: YbAuAl3, EuZnIn3